# Relaxed crystal structures (calculated, from a machine-learned potential, ±0.05 eV per atom)

MnCrO4
Space group Cmcm (No. 63), 24 atoms in the conventional cell
Cell: a = 5.567 Å, b = 8.423 Å, c = 6.489 Å
Mn ×4 at 0.5000 0.5000 0.5000; neighbours 6 O at 2.13 Å
Cr ×4 at 0.0000 0.3616 0.2500; neighbours 4 O at 1.62–1.69 Å
O ×8 at 0.0000 0.2503 0.4539; neighbours 1 Cr at 1.62 Å, 1 Mn at 2.13 Å
O ×8 at 0.7488 0.4748 0.2500; neighbours 1 Cr at 1.69 Å, 2 Mn at 2.14 Å
Volume 76.1 Å³ per formula unit, formation energy -11.27 eV per formula unit

Cu3N
Space group Immm (No. 71), 8 atoms in the conventional cell
Cell: a = 2.990 Å, b = 3.714 Å, c = 7.912 Å
Cu ×4 at 0.0000 0.5000 0.6752; neighbours 2 N at 2.04 Å
Cu ×2 at 0.0000 0.5000 0.0000; neighbours 2 N at 1.86 Å
N ×2 at 0.5000 0.5000 0.5000; neighbours 6 Cu at 1.86–2.04 Å
Volume 43.9 Å³ per formula unit, formation energy 1.76 eV per formula unit

Hg3P
Space group Fm-3m (No. 225), 16 atoms in the conventional cell
Cell: a = 6.942 Å
Hg ×8 at 0.2500 0.7500 0.2500; neighbours 4 Hg at 3.01 Å
Hg ×4 at 0.0000 0.0000 0.0000; neighbours 8 Hg at 3.01 Å
P ×4 at 0.0000 0.0000 0.5000
Volume 83.7 Å³ per formula unit, formation energy 1.59 eV per formula unit

Na7Zr4Si5PO24
Space group P1 (No. 1), 41 atoms in the conventional cell
Cell: a = 9.080 Å, b = 9.083 Å, c = 9.098 Å, α = 61.01 °, β = 60.10 °, γ = 60.10 °
Na ×1 at 0.9958 0.0041 0.9970; neighbours 6 O at 2.37–2.64 Å
Na ×1 at 0.2550 0.8930 0.2205; neighbours 6 O at 2.41–2.76 Å
Na ×1 at 0.8960 0.6106 0.2377; neighbours 8 O at 2.42–2.90 Å
Na ×1 at 0.4565 0.6922 0.5687; neighbours 6 O at 2.31–3.01 Å
Na ×1 at 0.5567 0.2895 0.4021; neighbours 6 O at 2.32–2.81 Å
Na ×1 at 0.1046 0.3930 0.7500; neighbours 8 O at 2.40–2.90 Å
Na ×1 at 0.7488 0.1059 0.7774; neighbours 6 O at 2.35–2.79 Å
Zr ×1 at 0.8521 0.8441 0.4373; neighbours 6 O at 2.01–2.12 Å
Zr ×1 at 0.6547 0.6425 0.0576; neighbours 6 O at 2.00–2.16 Å
Zr ×1 at 0.3488 0.3547 0.9400; neighbours 6 O at 1.98–2.27 Å
Zr ×1 at 0.1527 0.1492 0.5508; neighbours 6 O at 1.99–2.23 Å
Si ×1 at 0.5553 0.9620 0.2313; neighbours 4 O at 1.61–1.63 Å
Si ×1 at 0.2496 0.5328 0.2591; neighbours 4 O at 1.61–1.63 Å
Si ×1 at 0.9652 0.2461 0.2370; neighbours 4 O at 1.62 Å
Si ×1 at 0.0381 0.7519 0.7552; neighbours 4 O at 1.62 Å
Si ×1 at 0.7539 0.4632 0.7337; neighbours 4 O at 1.62 Å
P ×1 at 0.4478 0.0360 0.7594; neighbours 4 O at 1.52–1.54 Å
O ×1 at 0.4785 0.8875 0.9293; neighbours 1 P at 1.52 Å, 1 Zr at 2.16 Å, 1 Na at 2.41 Å
O ×1 at 0.8667 0.7366 0.9390; neighbours 1 Si at 1.62 Å, 1 Zr at 2.07 Å, 2 Na at 2.48–2.79 Å
O ×1 at 0.7455 0.9245 0.2388; neighbours 1 Si at 1.62 Å, 1 Zr at 2.12 Å, 2 Na at 2.37–2.47 Å
O ×1 at 0.7524 0.5279 0.8721; neighbours 1 Si at 1.62 Å, 1 Zr at 2.00 Å, 1 Na at 2.61 Å
O ×1 at 0.3900 0.0080 0.4092; neighbours 1 Si at 1.63 Å, 1 Zr at 2.01 Å, 1 Na at 2.41 Å
O ×1 at 0.5503 0.7790 0.2432; neighbours 1 Si at 1.63 Å, 1 Zr at 2.13 Å, 3 Na at 2.43–2.71 Å
O ×1 at 0.0912 0.7260 0.2621; neighbours 1 Si at 1.62 Å, 1 Zr at 2.07 Å, 3 Na at 2.41–2.64 Å
O ×1 at 0.4373 0.5553 0.2043; neighbours 1 Si at 1.61 Å, 1 Zr at 2.05 Å, 2 Na at 2.32–2.70 Å
O ×1 at 0.7878 0.4235 0.2240; neighbours 1 Si at 1.62 Å, 1 Zr at 2.05 Å, 2 Na at 2.40–2.42 Å
O ×1 at 0.9842 0.7794 0.5957; neighbours 1 Si at 1.63 Å, 1 Zr at 2.01 Å, 1 Na at 2.90 Å
O ×1 at 0.0769 0.9247 0.7185; neighbours 1 Si at 1.62 Å, 1 Zr at 2.07 Å, 3 Na at 2.50–3.01 Å
O ×1 at 0.7857 0.6173 0.5396; neighbours 1 Si at 1.63 Å, 1 Zr at 2.07 Å, 2 Na at 2.43–2.61 Å
O ×1 at 0.2226 0.3758 0.4510; neighbours 1 Si at 1.63 Å, 1 Zr at 2.09 Å, 2 Na at 2.43–2.58 Å
O ×1 at 0.9191 0.0756 0.2813; neighbours 1 Si at 1.62 Å, 1 Zr at 2.08 Å, 3 Na at 2.55–2.81 Å
O ×1 at 0.0145 0.2242 0.3971; neighbours 1 Si at 1.63 Å, 1 Zr at 1.99 Å, 1 Na at 2.90 Å
O ×1 at 0.2160 0.5739 0.7650; neighbours 1 Si at 1.62 Å, 1 Zr at 2.10 Å, 2 Na at 2.39 Å
O ×1 at 0.5686 0.4394 0.7800; neighbours 1 Si at 1.62 Å, 1 Zr at 2.06 Å, 2 Na at 2.31–2.64 Å
O ×1 at 0.9159 0.2711 0.7356; neighbours 1 Si at 1.63 Å, 1 Zr at 2.12 Å, 3 Na at 2.42–2.54 Å
O ×1 at 0.4523 0.2110 0.7436; neighbours 1 P at 1.54 Å, 1 Zr at 2.27 Å, 3 Na at 2.50–2.72 Å
O ×1 at 0.6019 0.9858 0.5936; neighbours 1 P at 1.54 Å, 1 Zr at 2.12 Å, 1 Na at 2.40 Å
O ×1 at 0.2416 0.4767 0.1194; neighbours 1 Si at 1.62 Å, 1 Zr at 1.98 Å, 1 Na at 2.57 Å
O ×1 at 0.2654 0.0707 0.7578; neighbours 1 P at 1.53 Å, 1 Zr at 2.23 Å, 2 Na at 2.45–2.52 Å
O ×1 at 0.1374 0.2577 0.0538; neighbours 1 Si at 1.62 Å, 1 Zr at 2.09 Å, 2 Na at 2.53–2.76 Å
O ×1 at 0.5206 0.1224 0.0541; neighbours 1 Si at 1.61 Å, 1 Zr at 2.04 Å, 1 Na at 2.35 Å
Volume 535.3 Å³ per formula unit, formation energy -126.54 eV per formula unit

MgB4O16
Space group P1 (No. 1), 84 atoms in the conventional cell
Cell: a = 7.205 Å, b = 10.749 Å, c = 15.948 Å, α = 82.99 °, β = 86.66 °, γ = 89.49 °
Mg: neighbours 5 to 6 O at 1.85–2.31 Å
B: neighbours 3 O at 1.27–1.47 Å
O: neighbours 0 to 2 B at 1.27–1.47 Å, 0 to 1 Mg at 1.85–2.31 Å, 0 to 2 O at 1.20–1.53 Å
Volume 305.9 Å³ per formula unit, formation energy -26.64 eV per formula unit

NaEuMn4O12
Space group P1 (No. 1), 18 atoms in the conventional cell
Cell: a = 5.407 Å, b = 5.579 Å, c = 7.393 Å, α = 90.44 °, β = 90.03 °, γ = 108.81 °
Na ×1 at 0.1629 0.1006 0.9973; neighbours 6 O at 2.16–3.00 Å
Eu ×1 at 0.4286 0.4090 0.4996; neighbours 10 O at 2.25–3.24 Å
Mn ×1 at 0.5986 0.9305 0.2093; neighbours 5 O at 1.64–2.46 Å
Mn ×1 at 0.5516 0.9178 0.7295; neighbours 5 O at 1.67–2.16 Å
Mn ×1 at 0.9836 0.5083 0.7625; neighbours 6 O at 1.73–2.14 Å
Mn ×1 at 0.9912 0.5158 0.2357; neighbours 6 O at 1.72–2.13 Å
O ×1 at 0.1984 0.3371 0.2390; neighbours 1 Mn at 1.72 Å, 1 Na at 2.18 Å, 1 Eu at 2.25 Å
O ×1 at 0.7296 0.7212 0.2959; neighbours 2 Mn at 1.68–2.13 Å, 1 Eu at 2.48 Å
O ×1 at 0.7261 0.7204 0.7061; neighbours 2 Mn at 1.67–2.14 Å, 1 Eu at 2.47 Å
O ×1 at 0.1808 0.3188 0.7540; neighbours 1 Mn at 1.73 Å, 1 Na at 2.16 Å, 1 Eu at 2.27 Å
O ×1 at 0.2702 0.8269 0.1903; neighbours 2 Mn at 1.69–1.93 Å, 1 Na at 2.30 Å
O ×1 at 0.6919 0.2312 0.3058; neighbours 2 Mn at 1.74–1.94 Å, 1 Eu at 2.44 Å
O ×1 at 0.6709 0.2456 0.7039; neighbours 2 Mn at 1.74–1.89 Å, 1 Eu at 2.37 Å
O ×1 at 0.2594 0.7983 0.8359; neighbours 2 Mn at 1.70–1.89 Å, 1 Na at 2.25 Å
O ×1 at 0.7061 0.9807 0.0016; neighbours 2 Mn at 1.64–2.16 Å, 1 Na at 2.34 Å
O ×1 at 0.4177 0.8721 0.5178; neighbours 2 Mn at 1.71–2.46 Å, 2 Eu at 2.61–2.98 Å
O ×1 at 0.8835 0.4860 0.0068; neighbours 2 Mn at 1.78–1.88 Å, 1 Na at 3.00 Å
O ×1 at 0.0597 0.5690 0.5089; neighbours 2 Mn at 1.93–2.06 Å, 2 Eu at 2.43–3.24 Å
Volume 211.1 Å³ per formula unit, formation energy -29.30 eV per formula unit